Crystal structures (calculated, machine-learned potential, ±0.04 eV/atom)

Sr2NiTeO6
Space group Immm (No. 71), 20 atoms in the conventional cell
Cell: a = 5.395 Å, b = 5.435 Å, c = 9.717 Å
Sr ×4 at 0.0000 0.5000 0.8076; neighbours 8 O at 2.71–2.90 Å
Ni ×2 at 0.0000 0.5000 0.5000; neighbours 4 O at 1.87 Å
Te ×2 at 0.5000 0.5000 0.5000; neighbours 6 O at 1.90–1.93 Å
O ×8 at 0.7545 0.2573 0.5000; neighbours 1 Ni at 1.87 Å, 1 Te at 1.90 Å, 2 Sr at 2.71 Å
O ×4 at 0.0000 0.0000 0.8010; neighbours 1 Te at 1.93 Å, 4 Sr at 2.72–2.90 Å
Volume 142.5 Å³ per formula unit, formation energy -2.015 eV/atom

CoFeS4
Space group P2_1/c (No. 14), 12 atoms in the conventional cell
Cell: a = 5.452 Å, b = 5.458 Å, c = 5.453 Å, β = 90.02 °
Fe ×2 at 0.0000 0.0000 0.5000; neighbours 6 S at 2.26 Å
Co ×2 at 0.5000 0.0000 0.0000; neighbours 6 S at 2.30 Å
S ×4 at 0.8915 0.6156 0.6157; neighbours 1 S at 2.14 Å, 2 Fe at 2.27 Å, 1 Co at 2.31 Å
S ×4 at 0.6159 0.3905 0.1091; neighbours 1 S at 2.11 Å, 1 Fe at 2.26 Å, 2 Co at 2.30 Å
Volume 81.1 Å³ per formula unit, formation energy -0.527 eV/atom

Ho7PtI12
Space group R-3 (No. 148), 60 atoms in the conventional cell
Cell: a = 15.321 Å, c = 10.588 Å
Ho ×18 at 0.1170 0.9548 0.3545; neighbours 5 I at 3.08–3.22 Å
Ho ×3 at 0.0000 0.0000 0.0000; neighbours 6 I at 3.06 Å
Pt ×3 at 0.0000 0.0000 0.5000
I ×18 at 0.1841 0.1324 0.1634; neighbours 3 Ho at 3.06–3.13 Å
I ×18 at 0.0805 0.7636 0.4948; neighbours 3 Ho at 3.08–3.22 Å
Volume 717.4 Å³ per formula unit, formation energy -1.472 eV/atom
Same arrangement of atoms: Ho7FeI12, Tb7MnBr12

Mn3O4F2
Space group P2_1 (No. 4), 18 atoms in the conventional cell
Cell: a = 5.513 Å, b = 4.521 Å, c = 7.416 Å, β = 93.87 °
Mn ×2 at 0.9332 0.0263 0.1547; neighbours 4 O at 1.86–2.04 Å, 2 F at 2.00–2.21 Å
Mn ×2 at 0.2676 0.9999 0.5071; neighbours 4 O at 1.86–2.01 Å, 2 F at 1.97–2.12 Å, 1 Mn at 2.80 Å
Mn ×2 at 0.5838 0.9817 0.8179; neighbours 4 O at 1.79–1.96 Å, 2 F at 1.96–1.99 Å, 1 Mn at 2.80 Å
O ×2 at 0.7670 0.7127 0.7145; neighbours 3 Mn at 1.79–2.04 Å
O ×2 at 0.4655 0.6960 0.3841; neighbours 3 Mn at 1.79–2.01 Å
O ×2 at 0.1286 0.6881 0.0742; neighbours 3 Mn at 1.86–1.99 Å
O ×2 at 0.2880 0.8016 0.7356; neighbours 3 Mn at 1.89–1.96 Å
F ×2 at 0.6120 0.7702 0.0496; neighbours 3 Mn at 1.96–2.21 Å
F ×2 at 0.9677 0.8235 0.3949; neighbours 3 Mn at 1.97–2.12 Å
Volume 92.2 Å³ per formula unit, formation energy -2.126 eV/atom

UPCl5O2
Space group Pbam (No. 55), 72 atoms in the conventional cell
Cell: a = 8.931 Å, b = 24.474 Å, c = 8.498 Å
U ×4 at 0.6065 0.8880 0.0000; neighbours 2 O at 2.24–2.27 Å, 5 Cl at 2.53–2.77 Å
U ×4 at 0.7360 0.8596 0.5000; neighbours 2 O at 2.23–2.29 Å, 5 Cl at 2.52–2.76 Å
P ×4 at 0.7559 0.5278 0.0000; neighbours 2 O at 1.49–1.51 Å, 2 Cl at 1.97 Å
P ×4 at 0.5894 0.7218 0.5000; neighbours 2 O at 1.49–1.51 Å, 2 Cl at 1.97 Å
Cl ×8 at 0.5295 0.9097 0.6908; neighbours 2 U at 2.75–2.77 Å
Cl ×8 at 0.6398 0.5517 0.8153; neighbours 1 P at 1.97 Å
Cl ×8 at 0.7002 0.6944 0.6847; neighbours 1 P at 1.97 Å
Cl ×8 at 0.8159 0.8399 0.8091; neighbours 2 U at 2.74–2.76 Å
Cl ×4 at 0.9438 0.6965 0.0000; neighbours 1 U at 2.53 Å
Cl ×4 at 0.9095 0.9406 0.5000; neighbours 1 U at 2.52 Å
O ×4 at 0.7380 0.9662 0.0000; neighbours 1 P at 1.51 Å, 1 U at 2.24 Å
O ×4 at 0.9046 0.5555 0.0000; neighbours 1 P at 1.49 Å, 1 U at 2.27 Å
O ×4 at 0.5987 0.7834 0.5000; neighbours 1 P at 1.51 Å, 1 U at 2.23 Å
O ×4 at 0.9336 0.7999 0.5000; neighbours 1 P at 1.49 Å, 1 U at 2.29 Å
Volume 232.2 Å³ per formula unit, formation energy -2.058 eV/atom

TlF3
Space group Pnma (No. 62), 16 atoms in the conventional cell
Cell: a = 5.794 Å, b = 6.953 Å, c = 4.787 Å
Tl ×4 at 0.6296 0.7500 0.9595; neighbours 9 F at 2.11–3.01 Å
F ×8 at 0.1617 0.4322 0.3375; neighbours 3 Tl at 2.19–2.42 Å
F ×4 at 0.5366 0.2500 0.6355; neighbours 3 Tl at 2.11–3.01 Å
Volume 48.2 Å³ per formula unit, formation energy -1.902 eV/atom